## Polymorphs of Mg14CoCO16 (calculated, machine-learned potential, ±7 meV/atom)

a) Pmm2, 299.7 Å³ per formula unit, relative energy 0 meV/atom; a = 8.489 Å, b = 8.528 Å, c = 4.140 Å
   Mg: 6 O at 2.00–2.33 Å
   Co: 6 O at 2.02–2.18 Å
   C: 1 O at 1.21 Å
   O: 4 to 6 Mg at 2.00–2.33 Å, 0 to 2 Co at 2.02–2.18 Å, 0 to 1 C at 1.21 Å

b) P4mm, 299.7 Å³ per formula unit, relative energy 2 meV/atom; a = 8.512 Å, c = 4.137 Å
   Mg: 6 O at 2.00–2.32 Å
   Co: 6 O at 2.07–2.13 Å
   C: 1 O at 1.21 Å
   O: 4 to 6 Mg at 2.00–2.32 Å, 0 to 2 Co at 2.07–2.13 Å, 0 to 1 C at 1.21 Å